## Crystal structures (calculated, from a machine-learned potential, ±5 kJ/mol per atom)

### H2
Space group I4/mmm (No. 139), 4 atoms in the conventional cell
Cell: a = 3.749 Å, c = 3.786 Å
H ×4 at 0.0000 0.0000 0.0981; neighbours 1 H at 0.74 Å
Volume 26.6 Å³ per formula unit, formation energy -2 kJ/mol

### V2CrTc
Space group Fm-3m (No. 225), 16 atoms in the conventional cell
Cell: a = 5.947 Å
V ×8 at 0.7500 0.7500 0.2500; neighbours 4 Tc at 2.58 Å, 4 Cr at 2.58 Å, 6 V at 2.97 Å
Cr ×4 at 0.0000 0.5000 0.5000; neighbours 8 V at 2.58 Å, 6 Tc at 2.97 Å
Tc ×4 at 0.0000 0.0000 0.5000; neighbours 8 V at 2.58 Å, 6 Cr at 2.97 Å
Volume 52.6 Å³ per formula unit, formation energy -99 kJ/mol

### Ba2ScNbO6
Space group Fm-3m (No. 225), 40 atoms in the conventional cell
Cell: a = 8.194 Å
Ba ×8 at 0.2500 0.2500 0.2500; neighbours 12 O at 2.90 Å
Sc ×4 at 0.5000 0.0000 0.0000; neighbours 6 O at 2.11 Å
Nb ×4 at 0.5000 0.0000 0.5000; neighbours 6 O at 1.99 Å
O ×24 at 0.2429 0.0000 0.0000; neighbours 1 Nb at 1.99 Å, 1 Sc at 2.11 Å, 4 Ba at 2.90 Å
Volume 137.5 Å³ per formula unit, formation energy -3371 kJ/mol

### PmGdIn2
Space group Fm-3m (No. 225), 16 atoms in the conventional cell
Cell: a = 7.551 Å
Pm ×4 at 0.0000 0.5000 0.5000; neighbours 8 In at 3.27 Å, 6 Gd at 3.78 Å
Gd ×4 at 0.5000 0.5000 0.5000; neighbours 8 In at 3.27 Å, 6 Pm at 3.78 Å
In ×8 at 0.2500 0.7500 0.7500; neighbours 4 Gd at 3.27 Å, 4 Pm at 3.27 Å
Volume 107.6 Å³ per formula unit, formation energy -230 kJ/mol

* * *

## Crystal structures (±0.03 eV/atom)

### Co2Ge3S3
Space group C2/m (No. 12), 32 atoms in the conventional cell
Cell: a = 11.520 Å, b = 7.848 Å, c = 7.805 Å, β = 131.49 °
Co ×4 at 0.2500 0.7500 0.5000; neighbours 4 S at 2.22–2.28 Å, 2 Ge at 2.41 Å
Co ×4 at 0.2500 0.7500 0.0000; neighbours 2 S at 2.16 Å, 4 Ge at 2.30–2.35 Å
Ge ×4 at 0.8551 0.0000 0.2038; neighbours 2 Co at 2.30 Å, 2 S at 2.40–2.50 Å
Ge ×8 at 0.4979 0.8428 0.1580; neighbours 2 Co at 2.35–2.41 Å, 2 Ge at 2.47–2.50 Å
S ×8 at 0.3029 0.8630 0.2978; neighbours 1 S at 2.15 Å, 2 Co at 2.16–2.22 Å
S ×4 at 0.8557 0.0000 0.5119; neighbours 2 Co at 2.28 Å, 2 Ge at 2.40–2.50 Å
Volume 132.1 Å³ per formula unit, formation energy −0.174 eV/atom

### Na6Zn4Ta8Si9S9O72
Space group P1 (No. 1), 108 atoms in the conventional cell
Cell: a = 8.677 Å, b = 8.702 Å, c = 22.176 Å, α = 90.36 °, β = 90.49 °, γ = 119.88 °
Na: neighbours 5 to 6 O at 2.23–2.97 Å
Ta: neighbours 6 O at 1.81–2.31 Å
Zn: neighbours 3 to 6 O at 1.87–2.30 Å
Si: neighbours 4 O at 1.55–1.72 Å
S: neighbours 4 O at 1.42–1.56 Å
O: neighbours 0 to 1 Si at 1.55–1.72 Å, 0 to 1 Ta at 1.81–2.31 Å, 0 to 1 S at 1.42–1.56 Å, 0 to 1 Zn at 1.87–2.30 Å, 0 to 1 Na at 2.23–2.97 Å
Volume 1451.7 Å³ per formula unit, formation energy −2.395 eV/atom